## Crystal structure (computed, from a machine-learned potential, ±0.03 eV/atom)

BaSr4Fe5O10
Space group P4/mmm (No. 123), 20 atoms in the conventional cell
Cell: a = 3.989 Å, c = 17.571 Å
Ba ×1 at 0.0000 0.0000 0.0000
Sr ×2 at 0.0000 0.0000 0.2061
Sr ×2 at 0.0000 0.0000 0.4021
Fe ×2 at 0.5000 0.5000 0.8896
Fe ×2 at 0.5000 0.5000 0.3044
Fe ×1 at 0.5000 0.5000 0.5000
O ×4 at 0.5000 0.0000 0.8899
O ×4 at 0.5000 0.0000 0.3046
O ×2 at 0.5000 0.0000 0.5000
Volume 279.6 Å³ per formula unit, formation energy -2.284 eV/atom